Relaxed crystal structures (calculated, ±5 kJ/mol per atom)

Ni3Pt
Space group I4/mmm (No. 139), 8 atoms in the conventional cell
Cell: a = 3.619 Å, c = 7.222 Å
Ni ×4 at 0.0000 0.5000 0.2500; neighbours 8 Ni at 2.56 Å, 4 Pt at 2.56 Å
Ni ×2 at 0.0000 0.0000 0.5000; neighbours 8 Ni at 2.56 Å, 4 Pt at 2.56 Å
Pt ×2 at 0.5000 0.5000 0.5000; neighbours 12 Ni at 2.56 Å
Volume 47.3 Å³ per formula unit, formation energy -42 kJ/mol

CdC12N6S4
Space group P-1 (No. 2), 23 atoms in the conventional cell
Cell: a = 5.941 Å, b = 7.075 Å, c = 9.910 Å, α = 71.52 °, β = 73.66 °, γ = 89.09 °
Cd ×1 at 0.0000 0.0000 0.0000; neighbours 4 N at 2.25–2.34 Å, 2 S at 2.80 Å
C ×2 at 0.2546 0.3455 0.2746; neighbours 1 N at 1.29 Å, 1 C at 1.41 Å
C ×2 at 0.0186 0.0908 0.2915; neighbours 2 C at 1.39–1.44 Å, 1 N at 1.40 Å
C ×2 at 0.0471 0.0755 0.4290; neighbours 2 C at 1.39–1.43 Å, 1 N at 1.39 Å
C ×2 at 0.1545 0.2709 0.1867; neighbours 2 C at 1.41–1.44 Å, 1 S at 1.72 Å
C ×2 at 0.4876 0.7549 0.0317; neighbours 1 N at 1.16 Å, 1 S at 1.72 Å
C ×2 at 0.6987 0.8596 0.3163; neighbours 1 N at 1.23 Å, 1 S at 1.55 Å
S ×2 at 0.7592 0.6604 0.0046; neighbours 2 C at 1.72 Å, 1 Cd at 2.80 Å
S ×2 at 0.4687 0.7210 0.3710; neighbours 1 C at 1.55 Å
N ×2 at 0.1937 0.2378 0.4129; neighbours 2 C at 1.29–1.39 Å
N ×2 at 0.3062 0.8184 0.0340; neighbours 1 C at 1.16 Å, 1 Cd at 2.25 Å
N ×2 at 0.8798 0.9718 0.2516; neighbours 2 C at 1.23–1.40 Å, 1 Cd at 2.34 Å
Volume 377.9 Å³ per formula unit, formation energy 1573 kJ/mol

Relaxed crystal structures (±1.2 kcal/mol per atom)

Ti6Ni7Al16
Space group Fm-3m (No. 225), 116 atoms in the conventional cell
Cell: a = 11.767 Å
Ti ×24 at 0.3173 0.0000 0.5000
Al ×32 at 0.3381 0.8381 0.3381
Al ×32 at 0.1190 0.1190 0.6190
Ni ×24 at 0.0000 0.7500 0.2500
Ni ×4 at 0.0000 0.0000 0.5000
Volume 407.4 Å³ per formula unit, formation energy -382 kcal/mol

Ag4CaP4O12
Space group P1 (No. 1), 21 atoms in the conventional cell
Cell: a = 4.156 Å, b = 5.518 Å, c = 13.811 Å, α = 99.11 °, β = 96.83 °, γ = 90.93 °
Ca ×1 at 0.2338 0.5017 0.8392
Ag ×1 at 0.7373 0.6970 0.0284
Ag ×1 at 0.2475 0.2371 0.5235
Ag ×1 at 0.4460 0.6944 0.3834
Ag ×1 at 0.2670 0.3889 0.0500
P ×1 at 0.8001 0.9935 0.7762
P ×1 at 0.2226 0.7635 0.6463
P ×1 at 0.7787 0.2250 0.3428
P ×1 at 0.2363 0.9986 0.2118
O ×1 at 0.0029 0.8888 0.8537
O ×1 at 0.6951 0.2523 0.7955
O ×1 at 0.5041 0.8028 0.7399
O ×1 at 0.9869 0.9795 0.6804
O ×1 at 0.0805 0.5197 0.6562
O ×1 at 0.3449 0.8163 0.5563
O ×1 at 0.6606 0.1296 0.4291
O ×1 at 0.9379 0.4740 0.3650
O ×1 at 0.0122 0.0229 0.3003
O ×1 at 0.4957 0.2230 0.2547
O ×1 at 0.3922 0.7606 0.2135
O ×1 at 0.0564 0.0640 0.1205
Volume 310.4 Å³ per formula unit, formation energy -905 kcal/mol